## KZMo2O8 in Pbcn (No. 60): Z = Gd, Tb, Dy, Ho, Er, Tm and Lu (computed, ±0.7 kcal/mol per atom)

- KGdMo2O8: a 5.097 Å, b 17.992 Å, c 7.980 Å, volume per formula unit 183.0 Å³, Z–O distance 2.31 Å, energy of formation -705 kcal/mol
- KTbMo2O8: a 5.082 Å, b 18.038 Å, c 7.939 Å, volume per formula unit 181.9 Å³, Z–O distance 2.30 Å, energy of formation -707 kcal/mol
- KDyMo2O8: a 5.066 Å, b 18.034 Å, c 7.933 Å, volume per formula unit 181.2 Å³, Z–O distance 2.28 Å, energy of formation -709 kcal/mol
- KHoMo2O8: a 5.055 Å, b 18.076 Å, c 7.893 Å, volume per formula unit 180.3 Å³, Z–O distance 2.27 Å, energy of formation -710 kcal/mol
- KErMo2O8: a 5.041 Å, b 18.119 Å, c 7.870 Å, volume per formula unit 179.7 Å³, Z–O distance 2.26 Å, energy of formation -711 kcal/mol
- KTmMo2O8: a 5.032 Å, b 18.153 Å, c 7.838 Å, volume per formula unit 179.0 Å³, Z–O distance 2.25 Å, energy of formation -709 kcal/mol
- KLuMo2O8: a 5.017 Å, b 18.221 Å, c 7.777 Å, volume per formula unit 177.7 Å³, Z–O distance 2.24 Å, energy of formation -707 kcal/mol


## KMTiO4 in Pbcm (No. 57): M = Nd, Sm, Eu and Gd (±3 kJ/mol per atom)

| compound | a (Å) | b (Å) | c (Å) | M–O distance (Å) | formation energy from the elements (kJ/mol) |
| --- | --- | --- | --- | --- | --- |
| KNdTiO4 | 13.135 | 5.418 | 5.380 | 2.27 | -2213 |
| KSmTiO4 | 13.002 | 5.436 | 5.368 | 2.23 | -2209 |
| KEuTiO4 | 12.960 | 5.440 | 5.364 | 2.22 | -2124 |
| KGdTiO4 | 12.908 | 5.443 | 5.359 | 2.21 | -2215 |